# ECoP, E = V, Nb and Ta, space group Pnma (No. 62) (calculated, machine-learned potential, ±5 kJ/mol per atom)

compound: VCoP, NbCoP, TaCoP
a (Å): 5.858, 6.092, 6.069
b (Å): 3.500, 3.582, 3.569
c (Å): 6.691, 6.968, 6.959
volume per formula unit (Å³): 34.3, 38.0, 37.7
E–P distance (Å): 2.41, 2.55, 2.55
energy of formation (kJ/mol): -244, -275, -255